## Crystal structures of NaNbO3 (computed, from a machine-learned potential, ±7 meV/atom)

A) Pmc2_1, 59.0 Å³ per formula unit, relative energy 2 meV/atom
   Na: 8 to 11 O at 2.33–3.05 Å
   Nb: 6 O at 1.86–2.16 Å
   O: 2 Nb at 1.86–2.16 Å, 2 to 4 Na at 2.33–3.05 Å
B) P-1, 58.7 Å³ per formula unit, relative energy 3 meV/atom
   Na: 8 to 10 O at 2.28–3.05 Å
   Nb: 6 O at 1.85–2.16 Å
   O: 2 Nb at 1.85–2.16 Å, 2 to 4 Na at 2.28–3.05 Å
C) Pc, 58.8 Å³ per formula unit, relative energy 3 meV/atom
   Na: 8 to 10 O at 2.30–3.05 Å
   Nb: 6 O at 1.87–2.11 Å
   O: 2 Nb at 1.87–2.11 Å, 2 to 4 Na at 2.30–3.05 Å
D) Pm, 59.0 Å³ per formula unit, relative energy 3 meV/atom
   Na: 8 to 11 O at 2.29–3.04 Å
   Nb: 6 O at 1.85–2.18 Å
   O: 2 Nb at 1.85–2.18 Å, 2 to 4 Na at 2.29–3.04 Å
E) R3c, 59.3 Å³ per formula unit, relative energy 0 meV/atom
   Na: 6 O at 2.39–2.51 Å
   Nb: 6 O at 1.87–2.12 Å
   O: 2 Nb at 1.87–2.12 Å, 2 Na at 2.39–2.51 Å
F) P1, 58.8 Å³ per formula unit, relative energy 2 meV/atom
   Na: 8 to 10 O at 2.28–3.05 Å
   Nb: 6 O at 1.86–2.15 Å
   O: 2 Nb at 1.86–2.15 Å, 2 to 4 Na at 2.28–3.05 Å